Crystal structures (computed, from a machine-learned potential, ±0.07 eV/atom)

Sm5Pb4
Space group Pnma (No. 62), 36 atoms in the conventional cell
Cell: a = 8.153 Å, b = 15.726 Å, c = 8.312 Å
Sm ×8 at 0.6370 0.6212 0.1593
Sm ×8 at 0.4837 0.5947 0.6813
Sm ×4 at 0.8078 0.7500 0.4971
Pb ×8 at 0.7062 0.4575 0.9624
Pb ×4 at 0.4414 0.7500 0.3839
Pb ×4 at 0.6761 0.7500 0.8513
Volume 266.4 Å³ per formula unit, formation energy -0.812 eV/atom

SmPb3
Space group Pm-3m (No. 221), 4 atoms in the conventional cell
Cell: a = 4.809 Å
Sm ×1 at 0.5000 0.5000 0.5000
Pb ×3 at 0.5000 0.0000 0.0000
Volume 111.2 Å³ per formula unit, formation energy -0.519 eV/atom

Sn3Pb
Space group P6_3/mmc (No. 194), 8 atoms in the conventional cell
Cell: a = 6.708 Å, c = 5.552 Å
Sn ×6 at 0.3272 0.1636 0.7500
Pb ×2 at 0.6667 0.3333 0.2500
Volume 108.2 Å³ per formula unit, formation energy 0.084 eV/atom

SnPb3
Space group P6_3/mmc (No. 194), 8 atoms in the conventional cell
Cell: a = 6.854 Å, c = 5.654 Å
Sn ×2 at 0.6667 0.3333 0.2500
Pb ×6 at 0.3365 0.1682 0.7500
Volume 115.0 Å³ per formula unit, formation energy 0.046 eV/atom

Sn4PbTe5
Space group I4/mmm (No. 139), 20 atoms in the conventional cell
Cell: a = 4.466 Å, c = 31.573 Å
Sn ×4 at 0.5000 0.5000 0.8996
Sn ×4 at 0.0000 0.0000 0.7996
Te ×4 at 0.5000 0.5000 0.6017
Te ×2 at 0.0000 0.0000 0.5000
Te ×4 at 0.5000 0.5000 0.8003
Pb ×2 at 0.0000 0.0000 0.0000
Volume 314.9 Å³ per formula unit, formation energy -0.303 eV/atom

SnPb4Te5
Space group R-3m (No. 166), 30 atoms in the conventional cell
Cell: a = 4.519 Å, c = 55.482 Å
Sn ×3 at 0.0000 0.0000 0.0000
Te ×6 at 0.6667 0.3333 0.0317
Te ×3 at 0.3333 0.6667 0.1667
Te ×6 at 0.0000 0.0000 0.0993
Pb ×6 at 0.3333 0.6667 0.2677
Pb ×6 at 0.0000 0.0000 0.2004
Volume 327.1 Å³ per formula unit, formation energy -0.338 eV/atom

Tl8SnPbTe6
Space group I4/m (No. 87), 32 atoms in the conventional cell
Cell: a = 8.743 Å, c = 12.894 Å
Tl ×16 at 0.1461 0.3524 0.1610
Sn ×2 at 0.5000 0.5000 0.5000
Te ×8 at 0.3343 0.1602 0.0000
Te ×4 at 0.5000 0.5000 0.2532
Pb ×2 at 0.0000 0.0000 0.5000
Volume 492.8 Å³ per formula unit, formation energy -0.286 eV/atom

U2Sn3Pb3
Space group Pmmm (No. 47), 8 atoms in the conventional cell
Cell: a = 4.683 Å, b = 4.708 Å, c = 9.373 Å
U ×2 at 0.0000 0.5000 0.7443
Sn ×1 at 0.0000 0.0000 0.5000
Sn ×1 at 0.5000 0.5000 0.0000
Sn ×1 at 0.5000 0.5000 0.5000
Pb ×2 at 0.5000 0.0000 0.7475
Pb ×1 at 0.0000 0.0000 0.0000
Volume 206.7 Å³ per formula unit, formation energy -0.218 eV/atom

---

### UPb
Space group I4_1/amd (No. 141), 8 atoms in the conventional cell, origin choice 2
Cell: a = 4.527 Å, c = 10.526 Å
U ×4 at 0.0000 0.2500 0.3750
Pb ×4 at 0.0000 0.2500 0.8750
Volume 53.9 Å³ per formula unit, formation energy -0.062 eV/atom

### UPb3
Space group Pm-3m (No. 221), 4 atoms in the conventional cell
Cell: a = 4.774 Å
U ×1 at 0.5000 0.5000 0.5000
Pb ×3 at 0.5000 0.0000 0.0000
Volume 108.8 Å³ per formula unit, formation energy -0.143 eV/atom

### UPb
Space group P4/mmm (No. 123), 2 atoms in the conventional cell
Cell: a = 3.472 Å, c = 4.470 Å
U ×1 at 0.5000 0.5000 0.5000
Pb ×1 at 0.0000 0.0000 0.0000
Volume 53.9 Å³ per formula unit, formation energy -0.053 eV/atom

### UPb2
Space group Fd-3m (No. 227), 48 atoms in the conventional cell, origin choice 2
Cell: a = 11.378 Å
U ×16 at 0.7500 0.5000 0.2500
Pb ×32 at 0.0291 0.2209 0.5291
Volume 92.1 Å³ per formula unit, formation energy 0.377 eV/atom

### V3Pb
Space group Pm-3n (No. 223), 8 atoms in the conventional cell
Cell: a = 5.007 Å
V ×6 at 0.0000 0.7500 0.5000
Pb ×2 at 0.0000 0.0000 0.0000
Volume 62.8 Å³ per formula unit, formation energy 0.102 eV/atom

### Y5Pb3
Space group P6_3/mcm (No. 193), 16 atoms in the conventional cell
Cell: a = 8.916 Å, c = 6.550 Å
Y ×4 at 0.6667 0.3333 0.0000
Y ×6 at 0.7619 0.7619 0.7500
Pb ×6 at 0.3945 0.3945 0.7500
Volume 225.5 Å³ per formula unit, formation energy -0.792 eV/atom

### Y3Pb
Space group I4/mmm (No. 139), 8 atoms in the conventional cell
Cell: a = 4.635 Å, c = 10.636 Å
Y ×4 at 0.0000 0.5000 0.2500
Y ×2 at 0.0000 0.0000 0.5000
Pb ×2 at 0.0000 0.0000 0.0000
Volume 114.2 Å³ per formula unit, formation energy -0.366 eV/atom

### YPb3
Space group Pm-3m (No. 221), 4 atoms in the conventional cell
Cell: a = 4.779 Å
Y ×1 at 0.5000 0.5000 0.5000
Pb ×3 at 0.0000 0.0000 0.5000
Volume 109.2 Å³ per formula unit, formation energy -0.395 eV/atom

---

Crystal structures (±0.05 eV/atom)

### TbPb3
Space group Pm-3m (No. 221), 4 atoms in the conventional cell
Cell: a = 4.776 Å
Tb ×1 at 0.5000 0.5000 0.5000; neighbours 12 Pb at 3.38 Å, 6 Tb at 4.78 Å
Pb ×3 at 0.0000 0.0000 0.5000; neighbours 4 Tb at 3.38 Å, 8 Pb at 3.38 Å
Volume 109.0 Å³ per formula unit, formation energy -0.437 eV/atom
Same arrangement of atoms: ScGa3, ScNi3, Mg3La, NdGa3

### Tb5Pb4
Space group Pnma (No. 62), 36 atoms in the conventional cell
Cell: a = 8.067 Å, b = 15.454 Å, c = 8.163 Å
Tb ×8 at 0.6316 0.1214 0.1578; neighbours 6 Pb at 3.05–3.22 Å, 10 Tb at 3.56–4.62 Å
Tb ×8 at 0.4759 0.0959 0.6796; neighbours 7 Pb at 3.15–3.69 Å, 11 Tb at 3.71–4.76 Å
Tb ×4 at 0.8005 0.2500 0.4970; neighbours 6 Pb at 3.07–3.27 Å, 8 Tb at 3.56–3.84 Å
Pb ×8 at 0.7119 0.9573 0.9635; neighbours 8 Tb at 3.05–3.69 Å
Pb ×4 at 0.4363 0.2500 0.3807; neighbours 8 Tb at 3.09–3.42 Å, 1 Pb at 3.11 Å
Pb ×4 at 0.6648 0.2500 0.8487; neighbours 8 Tb at 3.07–3.47 Å, 1 Pb at 3.11 Å
Volume 254.4 Å³ per formula unit, formation energy -0.779 eV/atom

### Y2TcPb
Space group Amm2 (No. 38), 8 atoms in the conventional cell
Cell: a = 4.537 Å, b = 3.845 Å, c = 11.158 Å
Y ×2 at 0.5000 0.5000 0.4017; neighbours 3 Tc at 3.00–3.22 Å, 4 Pb at 3.10 Å, 10 Y at 3.74–4.54 Å
Y ×2 at 0.0000 0.5000 0.1048; neighbours 4 Tc at 3.06 Å, 3 Pb at 3.09–3.15 Å, 10 Y at 3.74–4.54 Å
Tc ×2 at 0.5000 0.0000 0.1708; neighbours 2 Pb at 2.83 Å, 7 Y at 3.00–3.22 Å
Pb ×2 at 0.0000 0.0000 0.3222; neighbours 2 Tc at 2.83 Å, 7 Y at 3.09–3.15 Å
Volume 97.3 Å³ per formula unit, formation energy -0.203 eV/atom

### PbTe
Space group Amm2 (No. 38), 4 atoms in the conventional cell
Cell: a = 3.901 Å, b = 5.518 Å, c = 5.518 Å
Te ×2 at 0.5000 0.5000 0.0015; neighbours 8 Pb at 3.36–3.39 Å
Pb ×2 at 0.0000 0.5000 0.4983; neighbours 8 Te at 3.36–3.39 Å
Volume 59.4 Å³ per formula unit, formation energy -0.153 eV/atom

### PbTe
Space group Pnma (No. 62), 8 atoms in the conventional cell
Cell: a = 8.628 Å, b = 4.594 Å, c = 6.551 Å
Te ×4 at 0.6697 0.2500 0.6424; neighbours 5 Pb at 2.99–3.36 Å
Pb ×4 at 0.5876 0.2500 0.1992; neighbours 5 Te at 2.99–3.36 Å
Volume 64.9 Å³ per formula unit, formation energy -0.319 eV/atom

### Tl4PbTe3
Space group I4/mcm (No. 140), 32 atoms in the conventional cell
Cell: a = 8.764 Å, c = 12.940 Å
Tl ×16 at 0.3528 0.8528 0.1608; neighbours 3 Te at 3.15–3.42 Å, 3 Tl at 3.44–3.46 Å
Te ×8 at 0.3381 0.1619 0.0000; neighbours 6 Tl at 3.15–3.42 Å, 2 Pb at 3.29 Å
Te ×4 at 0.5000 0.5000 0.2500; neighbours 2 Pb at 3.23 Å
Pb ×4 at 0.5000 0.5000 0.5000; neighbours 6 Te at 3.23–3.29 Å
Volume 248.5 Å³ per formula unit, formation energy -0.297 eV/atom

---

J5Pb4 (Pnma), J = La, Pr, Nd, Sm, Tb, Dy and Ho

compound,a (Å),b (Å),c (Å),volume per formula unit (Å³),formation energy (eV/atom)
La5Pb4,8.493,16.235,8.607,296.7,-0.827
Pr5Pb4,8.301,15.912,8.432,278.4,-0.822
Nd5Pb4,8.248,15.828,8.379,273.5,-0.821
Sm5Pb4,8.153,15.726,8.312,266.4,-0.812
Tb5Pb4,8.067,15.454,8.163,254.4,-0.779
Dy5Pb4,8.058,15.394,8.127,252.0,-0.767
Ho5Pb4,8.049,15.330,8.095,249.7,-0.753

---

Li2AgPb polymorphs (±3 kJ/mol)

a) F-43m, 72.1 Å³ per formula unit, energy above the lowest 0.0 kJ/mol
   Li: 4 Pb at 2.86 Å, 4 Li at 2.86 Å, 6 Ag at 3.30 Å
   Li: 4 Li at 2.86 Å, 4 Ag at 2.86 Å, 6 Pb at 3.30 Å
   Ag: 10 Li at 2.86–3.30 Å, 4 Pb at 2.86 Å
   Pb: 10 Li at 2.86–3.30 Å, 4 Ag at 2.86 Å

b) Fm-3m, 68.9 Å³ per formula unit, energy above the lowest 13.6 kJ/mol
   Li: 4 Ag at 2.82 Å, 4 Pb at 2.82 Å
   Ag: 8 Li at 2.82 Å, 6 Pb at 3.25 Å
   Pb: 8 Li at 2.82 Å, 6 Ag at 3.25 Å

---

Crystal structures (±1.2 kcal/mol per atom)

AgPbSbS3
Space group P2_1/c (No. 14), 24 atoms in the conventional cell
Cell: a = 5.728 Å, b = 11.901 Å, c = 8.134 Å, β = 90.27 °
Ag ×4 at 0.2174 0.9063 0.6166
Sb ×4 at 0.2620 0.2520 0.6073
Pb ×4 at 0.7436 0.4218 0.3516
S ×4 at 0.2498 0.0876 0.4230
S ×4 at 0.7579 0.5921 0.6065
S ×4 at 0.6974 0.2283 0.1276
Volume 138.6 Å³ per formula unit, formation energy −41 kcal/mol

---

Na2B4O11
Space group P2_1/c (No. 14), 68 atoms in the conventional cell
Cell: a = 7.230 Å, b = 9.167 Å, c = 13.262 Å, β = 110.99 °
Na ×4 at 0.2757 0.8619 0.8152
Na ×4 at 0.1515 0.1507 0.6198
B ×4 at 0.1972 0.1562 0.9504
B ×4 at 0.9683 0.0957 0.7713
B ×4 at 0.8707 0.8498 0.6827
B ×4 at 0.6398 0.9967 0.7348
O ×4 at 0.1743 0.3013 0.9322
O ×4 at 0.0217 0.2366 0.7423
O ×4 at 0.7615 0.1105 0.7716
O ×4 at 0.9781 0.9857 0.6953
O ×4 at 0.6796 0.8672 0.7013
O ×4 at 0.4402 0.0150 0.7254
O ×4 at 0.3320 0.3677 0.5552
O ×4 at 0.6661 0.3229 0.4666
O ×4 at 0.1088 0.0490 0.8817
O ×4 at 0.5566 0.4500 0.0165
O ×4 at 0.8045 0.2479 0.4698
Volume 205.1 Å³ per formula unit, formation energy −716 kcal/mol

---

Ca4GaSn3
Space group Pmm2 (No. 25), 8 atoms in the conventional cell
Cell: a = 4.335 Å, b = 4.707 Å, c = 11.323 Å
Ca ×1 at 0.5000 0.0000 0.3571
Ca ×1 at 0.5000 0.5000 0.8679
Ca ×1 at 0.0000 0.5000 0.1330
Ca ×1 at 0.0000 0.0000 0.6383
Ga ×1 at 0.5000 0.0000 0.0799
Sn ×1 at 0.5000 0.5000 0.5831
Sn ×1 at 0.0000 0.5000 0.4157
Sn ×1 at 0.0000 0.0000 0.9249
Volume 231.1 Å³ per formula unit, formation energy −123 kcal/mol

---

Ho10Ti6O27
Space group P1 (No. 1), 43 atoms in the conventional cell
Cell: a = 7.189 Å, b = 7.218 Å, c = 12.278 Å, α = 74.27 °, β = 73.99 °, γ = 61.08 °
Ho ×1 at 0.4685 0.5655 0.9974
Ho ×1 at 0.7203 0.2387 0.2130
Ho ×1 at 0.5093 0.0422 0.0114
Ho ×1 at 0.7369 0.2587 0.7237
Ho ×1 at 0.7237 0.7236 0.2533
Ho ×1 at 0.2205 0.7422 0.7631
Ho ×1 at 0.2090 0.2426 0.2592
Ho ×1 at 0.2336 0.2451 0.7569
Ho ×1 at 0.4813 0.0320 0.4925
Ho ×1 at 0.7415 0.7546 0.7227
Ti ×1 at 0.0098 0.0226 0.9984
Ti ×1 at 0.4690 0.4960 0.4894
Ti ×1 at 0.9794 0.9968 0.4856
Ti ×1 at 0.9755 0.5013 0.9880
Ti ×1 at 0.9769 0.5114 0.4843
Ti ×1 at 0.2368 0.7739 0.2588
O ×1 at 0.5087 0.5343 0.2867
O ×1 at 0.8121 0.3078 0.0216
O ×1 at 0.0034 0.0352 0.3034
O ×1 at 0.9425 0.4396 0.1569
O ×1 at 0.8063 0.9475 0.0958
O ×1 at 0.3998 0.9438 0.6763
O ×1 at 0.0101 0.0668 0.8405
O ×1 at 0.4046 0.9300 0.1947
O ×1 at 0.0853 0.2068 0.4529
O ×1 at 0.4289 0.3087 0.1116
O ×1 at 0.0661 0.6021 0.3132
O ×1 at 0.6961 0.5910 0.4477
O ×1 at 0.5606 0.5463 0.8159
O ×1 at 0.5565 0.0500 0.3146
O ×1 at 0.2793 0.3826 0.4972
O ×1 at 0.9370 0.4262 0.6457
O ×1 at 0.6906 0.7082 0.9904
O ×1 at 0.8399 0.7985 0.5202
O ×1 at 0.2186 0.8263 0.0979
O ×1 at 0.5683 0.0647 0.8113
O ×1 at 0.6838 0.2058 0.4859
O ×1 at 0.0158 0.5589 0.8136
O ×1 at 0.1919 0.2021 0.9569
O ×1 at 0.9649 0.9474 0.6459
O ×1 at 0.2615 0.7806 0.4381
O ×1 at 0.4189 0.4737 0.6494
O ×1 at 0.1437 0.6555 0.9554
Volume 528.8 Å³ per formula unit, formation energy −3615 kcal/mol

---

BaSrNi4O12
Space group P4/mmm (No. 123), 18 atoms in the conventional cell
Cell: a = 5.407 Å, c = 7.626 Å
Ba ×1 at 0.5000 0.5000 0.0000
Sr ×1 at 0.0000 0.0000 0.5000
Ni ×4 at 0.0000 0.5000 0.7498
O ×8 at 0.2446 0.2446 0.7413
O ×2 at 0.0000 0.5000 0.5000
O ×2 at 0.0000 0.5000 0.0000
Volume 222.9 Å³ per formula unit, formation energy −321 kcal/mol

---

Pr4Pt
Space group Fd-3m (No. 227), 40 atoms in the conventional cell, origin choice 2
Cell: a = 11.112 Å
Pr ×32 at 0.7652 0.7652 0.2652
Pt ×8 at 0.3750 0.3750 0.8750
Volume 171.5 Å³ per formula unit, formation energy 2 kcal/mol

---

Sr2CuGaSO3
Space group P4/nmm (No. 129), 16 atoms in the conventional cell, origin choice 2
Cell: a = 3.845 Å, c = 15.661 Å
Sr ×2 at 0.2500 0.2500 0.8156
Sr ×2 at 0.7500 0.7500 0.4132
Ga ×2 at 0.7500 0.7500 0.6885
Cu ×2 at 0.2500 0.7500 0.0000
S ×2 at 0.7500 0.7500 0.9076
O ×2 at 0.7500 0.7500 0.5691
O ×4 at 0.2500 0.7500 0.7119
Volume 115.7 Å³ per formula unit, formation energy −430 kcal/mol

---

Nb9Mn2Ge8
Space group Pnma (No. 62), 76 atoms in the conventional cell
Cell: a = 13.881 Å, b = 5.292 Å, c = 16.711 Å
Mn ×4 at 0.6927 0.2500 0.7484
Mn ×4 at 0.3644 0.2500 0.8407
Nb ×4 at 0.2477 0.2500 0.0279
Nb ×4 at 0.8749 0.2500 0.9960
Nb ×4 at 0.0670 0.7500 0.8046
Nb ×8 at 0.8648 0.4963 0.8245
Nb ×8 at 0.5587 0.5012 0.8793
Nb ×4 at 0.5498 0.2500 0.5947
Nb ×4 at 0.8698 0.7500 0.5415
Ge ×4 at 0.4517 0.7500 0.5606
Ge ×4 at 0.0600 0.7500 0.4804
Ge ×4 at 0.0860 0.2500 0.3050
Ge ×8 at 0.7815 0.0051 0.1176
Ge ×4 at 0.9895 0.7500 0.2465
Ge ×4 at 0.2965 0.2500 0.1937
Ge ×4 at 0.2244 0.2500 0.5974
Volume 306.9 Å³ per formula unit, formation energy −204 kcal/mol